Crystal structures (computed, machine-learned potential, ±0.03 eV/atom)

MoWTeSe2S
Space group P3m1 (No. 156), 12 atoms in the conventional cell
Cell: a = 3.297 Å, c = 35.122 Å
Te ×1 at 0.6667 0.3333 0.7121; neighbours 3 Mo at 2.68 Å, 6 Te at 3.30 Å
Te ×1 at 0.6667 0.3333 0.6047; neighbours 3 Mo at 2.68 Å, 6 Te at 3.30 Å
Mo ×1 at 0.6667 0.3333 0.1015; neighbours 6 S at 2.43 Å
Mo ×1 at 0.0000 0.0000 0.6585; neighbours 6 Te at 2.68 Å, 6 Mo at 3.30 Å
W ×1 at 0.6667 0.3333 0.4636; neighbours 6 Se at 2.53 Å
W ×1 at 0.0000 0.0000 0.2793; neighbours 6 Se at 2.53 Å
Se ×1 at 0.6667 0.3333 0.3267; neighbours 3 W at 2.53 Å
Se ×1 at 0.0000 0.0000 0.4162; neighbours 3 W at 2.53 Å
Se ×1 at 0.0000 0.0000 0.5111; neighbours 3 W at 2.53 Å
Se ×1 at 0.6667 0.3333 0.2319; neighbours 3 W at 2.53 Å
S ×1 at 0.0000 0.0000 0.0583; neighbours 3 Mo at 2.43 Å
S ×1 at 0.0000 0.0000 0.1448; neighbours 3 Mo at 2.44 Å
Volume 165.4 Å³ per formula unit, formation energy -0.579 eV/atom

MoWTeSeS2
Space group P3m1 (No. 156), 12 atoms in the conventional cell
Cell: a = 3.263 Å, c = 35.675 Å
Te ×1 at 0.6667 0.3333 0.3349; neighbours 3 Mo at 2.68 Å, 6 Te at 3.26 Å
Te ×1 at 0.6667 0.3333 0.2283; neighbours 3 Mo at 2.68 Å, 6 Te at 3.26 Å
Mo ×1 at 0.6667 0.3333 0.0960; neighbours 6 S at 2.42 Å
Mo ×1 at 0.0000 0.0000 0.2816; neighbours 6 Te at 2.68 Å, 6 Mo at 3.26 Å
W ×1 at 0.6667 0.3333 0.4744; neighbours 6 Se at 2.52 Å
W ×1 at 0.0000 0.0000 0.6509; neighbours 6 S at 2.43 Å
Se ×1 at 0.0000 0.0000 0.4274; neighbours 3 W at 2.52 Å
Se ×1 at 0.0000 0.0000 0.5214; neighbours 3 W at 2.52 Å
S ×1 at 0.6667 0.3333 0.6938; neighbours 3 W at 2.43 Å
S ×1 at 0.0000 0.0000 0.0532; neighbours 3 Mo at 2.42 Å
S ×1 at 0.0000 0.0000 0.1389; neighbours 3 Mo at 2.43 Å
S ×1 at 0.6667 0.3333 0.6079; neighbours 3 W at 2.43 Å
Volume 164.5 Å³ per formula unit, formation energy -0.634 eV/atom

MoWTeSeS2
Space group P3m1 (No. 156), 12 atoms in the conventional cell
Cell: a = 3.268 Å, c = 35.069 Å
Te ×1 at 0.6667 0.3333 0.4095; neighbours 3 W at 2.68 Å, 6 Te at 3.27 Å
Te ×1 at 0.6667 0.3333 0.5183; neighbours 3 W at 2.68 Å, 6 Te at 3.27 Å
Mo ×1 at 0.3333 0.6667 0.1036; neighbours 6 S at 2.43 Å
Mo ×1 at 0.6667 0.3333 0.2755; neighbours 6 S at 2.43 Å
W ×1 at 0.3333 0.6667 0.4639; neighbours 6 Te at 2.68 Å, 6 W at 3.27 Å
W ×1 at 0.6667 0.3333 0.6600; neighbours 6 Se at 2.52 Å
Se ×1 at 0.3333 0.6667 0.7077; neighbours 3 W at 2.52 Å
Se ×1 at 0.3333 0.6667 0.6121; neighbours 3 W at 2.52 Å
S ×1 at 0.3333 0.6667 0.3190; neighbours 3 Mo at 2.43 Å
S ×1 at 0.6667 0.3333 0.0601; neighbours 3 Mo at 2.43 Å
S ×1 at 0.6667 0.3333 0.1471; neighbours 3 Mo at 2.43 Å
S ×1 at 0.3333 0.6667 0.2320; neighbours 3 Mo at 2.43 Å
Volume 162.2 Å³ per formula unit, formation energy -0.596 eV/atom

Mo3WTe2Se4S2
Space group P3m1 (No. 156), 12 atoms in the conventional cell
Cell: a = 3.295 Å, c = 35.361 Å
Te ×1 at 0.3333 0.6667 0.3395; neighbours 3 Mo at 2.68 Å, 6 Te at 3.30 Å
Te ×1 at 0.3333 0.6667 0.2326; neighbours 3 Mo at 2.68 Å, 6 Te at 3.30 Å
Mo ×1 at 0.3333 0.6667 0.0933; neighbours 6 Se at 2.52 Å
Mo ×1 at 0.6667 0.3333 0.2861; neighbours 6 Te at 2.68 Å, 6 Mo at 3.30 Å
Mo ×1 at 0.6667 0.3333 0.6501; neighbours 6 Se at 2.52 Å
W ×1 at 0.3333 0.6667 0.4735; neighbours 6 S at 2.44 Å
Se ×1 at 0.3333 0.6667 0.6970; neighbours 3 Mo at 2.52 Å
Se ×1 at 0.6667 0.3333 0.0464; neighbours 3 Mo at 2.52 Å
Se ×1 at 0.6667 0.3333 0.1402; neighbours 3 Mo at 2.53 Å
Se ×1 at 0.3333 0.6667 0.6032; neighbours 3 Mo at 2.52 Å
S ×1 at 0.6667 0.3333 0.4304; neighbours 3 W at 2.44 Å
S ×1 at 0.6667 0.3333 0.5165; neighbours 3 W at 2.44 Å
Volume 332.5 Å³ per formula unit, formation energy -0.627 eV/atom

MoWTeSe2S
Space group P3m1 (No. 156), 12 atoms in the conventional cell
Cell: a = 3.301 Å, c = 35.664 Å
Te ×1 at 0.3333 0.6667 0.3343; neighbours 3 W at 2.69 Å, 6 Te at 3.30 Å
Te ×1 at 0.3333 0.6667 0.2281; neighbours 3 W at 2.69 Å, 6 Te at 3.30 Å
Mo ×1 at 0.3333 0.6667 0.0967; neighbours 6 S at 2.43 Å
Mo ×1 at 0.3333 0.6667 0.4721; neighbours 6 Se at 2.53 Å
W ×1 at 0.6667 0.3333 0.2812; neighbours 6 Te at 2.69 Å, 6 W at 3.30 Å
W ×1 at 0.6667 0.3333 0.6530; neighbours 6 Se at 2.53 Å
Se ×1 at 0.3333 0.6667 0.6995; neighbours 3 W at 2.53 Å
Se ×1 at 0.6667 0.3333 0.4256; neighbours 3 Mo at 2.53 Å
Se ×1 at 0.6667 0.3333 0.5185; neighbours 3 Mo at 2.53 Å
Se ×1 at 0.3333 0.6667 0.6063; neighbours 3 W at 2.53 Å
S ×1 at 0.6667 0.3333 0.0542; neighbours 3 Mo at 2.43 Å
S ×1 at 0.6667 0.3333 0.1392; neighbours 3 Mo at 2.44 Å
Volume 168.3 Å³ per formula unit, formation energy -0.561 eV/atom

MoW3Te2Se4S2
Space group P3m1 (No. 156), 12 atoms in the conventional cell
Cell: a = 3.296 Å, c = 35.218 Å
Te ×1 at 0.6667 0.3333 0.0403; neighbours 3 Mo at 2.68 Å, 6 Te at 3.30 Å
Te ×1 at 0.6667 0.3333 0.1474; neighbours 3 Mo at 2.68 Å, 6 Te at 3.30 Å
Mo ×1 at 0.3333 0.6667 0.0938; neighbours 6 Te at 2.68 Å, 6 Mo at 3.30 Å
W ×1 at 0.3333 0.6667 0.4716; neighbours 6 Se at 2.53 Å
W ×1 at 0.6667 0.3333 0.2877; neighbours 6 Se at 2.53 Å
W ×1 at 0.6667 0.3333 0.6498; neighbours 6 S at 2.44 Å
Se ×1 at 0.3333 0.6667 0.3350; neighbours 3 W at 2.53 Å
Se ×1 at 0.6667 0.3333 0.4243; neighbours 3 W at 2.53 Å
Se ×1 at 0.6667 0.3333 0.5189; neighbours 3 W at 2.53 Å
Se ×1 at 0.3333 0.6667 0.2404; neighbours 3 W at 2.53 Å
S ×1 at 0.3333 0.6667 0.6930; neighbours 3 W at 2.44 Å
S ×1 at 0.3333 0.6667 0.6065; neighbours 3 W at 2.44 Å
Volume 331.3 Å³ per formula unit, formation energy -0.563 eV/atom

Mo3WTe2Se2S4
Space group P3m1 (No. 156), 12 atoms in the conventional cell
Cell: a = 3.265 Å, c = 35.201 Å
Te ×1 at 0.3333 0.6667 0.4098; neighbours 3 Mo at 2.68 Å, 6 Te at 3.26 Å
Te ×1 at 0.3333 0.6667 0.5178; neighbours 3 Mo at 2.68 Å, 6 Te at 3.26 Å
Mo ×1 at 0.0000 0.0000 0.1041; neighbours 6 S at 2.43 Å
Mo ×1 at 0.0000 0.0000 0.4638; neighbours 6 Te at 2.68 Å, 6 Mo at 3.26 Å
Mo ×1 at 0.3333 0.6667 0.2758; neighbours 6 S at 2.43 Å
W ×1 at 0.3333 0.6667 0.6593; neighbours 6 Se at 2.52 Å
Se ×1 at 0.0000 0.0000 0.7068; neighbours 3 W at 2.52 Å
Se ×1 at 0.0000 0.0000 0.6116; neighbours 3 W at 2.52 Å
S ×1 at 0.0000 0.0000 0.3191; neighbours 3 Mo at 2.43 Å
S ×1 at 0.3333 0.6667 0.0608; neighbours 3 Mo at 2.43 Å
S ×1 at 0.3333 0.6667 0.1475; neighbours 3 Mo at 2.43 Å
S ×1 at 0.0000 0.0000 0.2324; neighbours 3 Mo at 2.43 Å
Volume 324.9 Å³ per formula unit, formation energy -0.649 eV/atom

Mo3WTe2Se4S2
Space group P3m1 (No. 156), 12 atoms in the conventional cell
Cell: a = 3.298 Å, c = 35.860 Å
Te ×1 at 0.3333 0.6667 0.3337; neighbours 3 Mo at 2.68 Å, 6 Te at 3.30 Å
Te ×1 at 0.3333 0.6667 0.2284; neighbours 3 Mo at 2.68 Å, 6 Te at 3.30 Å
Mo ×1 at 0.3333 0.6667 0.0974; neighbours 6 S at 2.43 Å
Mo ×1 at 0.6667 0.3333 0.2810; neighbours 6 Te at 2.68 Å, 6 Mo at 3.30 Å
Mo ×1 at 0.6667 0.3333 0.6523; neighbours 6 Se at 2.52 Å
W ×1 at 0.3333 0.6667 0.4722; neighbours 6 Se at 2.53 Å
Se ×1 at 0.3333 0.6667 0.6985; neighbours 3 Mo at 2.52 Å
Se ×1 at 0.6667 0.3333 0.4257; neighbours 3 W at 2.53 Å
Se ×1 at 0.6667 0.3333 0.5186; neighbours 3 W at 2.53 Å
Se ×1 at 0.3333 0.6667 0.6060; neighbours 3 Mo at 2.53 Å
S ×1 at 0.6667 0.3333 0.0552; neighbours 3 Mo at 2.43 Å
S ×1 at 0.6667 0.3333 0.1398; neighbours 3 Mo at 2.44 Å
Volume 337.9 Å³ per formula unit, formation energy -0.612 eV/atom